Lowest-energy products of mixtures of solids, 0 K (calculated)

2 Cr2O3 + 3 Np ⟶ 4 Cr + 3 NpO2
Formation energies (kcal/mol): Cr2O3 -270.9; Np 0.0; Cr 0.0; NpO2 -254.4.
ΔE = 4×(0.0) + 3×(-254.4) − 2×(-270.9) − 3×(0.0) ≈ -221 ± 6 kcal/mol

5 MoO3 + 6 Nb ⟶ 5 Mo + 3 Nb2O5
Formation energies (kcal/mol): MoO3 -180.0; Nb 0.0; Mo 0.0; Nb2O5 -458.6.
ΔE = 5×(0.0) + 3×(-458.6) − 5×(-180.0) − 6×(0.0) ≈ -476 ± 12 kcal/mol

2 Np2O5 + Pt ⟶ 4 NpO2 + PtO2
Formation energies (kcal/mol): Np2O5 -519.9; Pt 0.0; NpO2 -254.4; PtO2 -39.6.
ΔE = 4×(-254.4) + 1×(-39.6) − 2×(-519.9) − 1×(0.0) ≈ -17 ± 7 kcal/mol

BeF2 + Ni: no products of lower energy found

PaCl5 + CaCl2: no products of lower energy found

SrI2 + Tb: no products of lower energy found


Ge3N4 + Hf3N4: no products of lower energy found
2 Al2Te3 + 7 Pt = 4 PtAl + 3 PtTe2   -145 ± 15 kcal/mol
PdTe + Os: no products of lower energy found
Hg2Br2 + PaBr5: no products of lower energy found
3 PtSe2 + 4 Ce = 3 Pt + 2 Ce2Se3   -437 ± 11 kcal/mol
CdCl2 + 2 VCl5 = CdCl6 + 2 VCl3   -6 ± 3 kcal/mol
Ho2O3 + La: no products of lower energy found
PrBr3 + 3 Rb = Pr + 3 RbBr   -76 ± 3 kcal/mol